Relaxed crystal structures (computed, machine-learned potential, ±0.05 eV/atom)

Na6Zn2Si3Ge2S3O24
Space group P1 (No. 1), 120 atoms in the conventional cell
Cell: a = 8.524 Å, b = 8.816 Å, c = 21.752 Å, α = 89.40 °, β = 88.41 °, γ = 61.30 °
Na: neighbours 5 to 8 O at 2.22–3.03 Å
Zn: neighbours 4 to 6 O at 1.87–2.35 Å
Si: neighbours 4 O at 1.56–1.72 Å
Ge: neighbours 4 to 6 O at 1.73–2.02 Å
S: neighbours 4 O at 1.42–1.58 Å
O: neighbours 0 to 1 Si at 1.56–1.72 Å, 0 to 1 Zn at 1.87–2.35 Å, 0 to 4 Na at 2.22–3.03 Å, 0 to 1 S at 1.42–1.58 Å, 0 to 1 Ge at 1.73–2.02 Å
Volume 477.8 Å³ per formula unit, formation energy -2.135 eV/atom

---

K3Al2As3O12
Space group Pna2_1 (No. 33), 80 atoms in the conventional cell
Cell: a = 8.773 Å, b = 17.400 Å, c = 8.639 Å
K ×4 at 0.0093 0.0967 0.8416; neighbours 8 O at 2.65–3.42 Å
K ×4 at 0.9492 0.1449 0.3095; neighbours 8 O at 2.63–3.29 Å
K ×4 at 0.6812 0.0108 0.1155; neighbours 6 O at 2.59–3.48 Å
Al ×4 at 0.3481 0.1601 0.1465; neighbours 4 O at 1.74–1.76 Å
Al ×4 at 0.1313 0.3325 0.6556; neighbours 4 O at 1.74–1.76 Å
As ×4 at 0.1561 0.2842 0.0008; neighbours 4 O at 1.64–1.69 Å
As ×4 at 0.2916 0.1861 0.5117; neighbours 4 O at 1.63–1.69 Å
As ×4 at 0.2363 0.9973 0.0852; neighbours 4 O at 1.65–1.73 Å
O ×4 at 0.2893 0.3485 0.0316; neighbours 1 As at 1.64 Å, 3 K at 2.71–2.78 Å
O ×4 at 0.0194 0.2899 0.1373; neighbours 1 As at 1.68 Å, 1 Al at 1.74 Å, 1 K at 2.99 Å
O ×4 at 0.2180 0.1923 0.0064; neighbours 1 As at 1.69 Å, 1 Al at 1.76 Å, 1 K at 2.85 Å
O ×4 at 0.0679 0.2909 0.8279; neighbours 1 As at 1.69 Å, 1 Al at 1.75 Å, 1 K at 3.42 Å
O ×4 at 0.1684 0.1268 0.5882; neighbours 1 As at 1.63 Å, 3 K at 2.65–3.10 Å
O ×4 at 0.4736 0.1576 0.5342; neighbours 1 As at 1.68 Å, 1 Al at 1.74 Å, 1 K at 3.31 Å
O ×4 at 0.2789 0.2784 0.5705; neighbours 1 As at 1.69 Å, 1 Al at 1.76 Å, 1 K at 3.02 Å
O ×4 at 0.2640 0.1908 0.3188; neighbours 1 As at 1.69 Å, 1 Al at 1.75 Å, 2 K at 2.88–3.29 Å
O ×4 at 0.0743 0.0319 0.1530; neighbours 1 As at 1.65 Å, 4 K at 2.63–3.48 Å
O ×4 at 0.2902 0.9216 0.1988; neighbours 1 As at 1.71 Å, 1 Al at 1.74 Å, 1 K at 2.92 Å
O ×4 at 0.2339 0.9731 0.9007; neighbours 1 As at 1.65 Å, 3 K at 2.59–2.96 Å
O ×4 at 0.3807 0.0624 0.1201; neighbours 1 As at 1.73 Å, 1 Al at 1.74 Å, 1 K at 2.79 Å
Volume 329.7 Å³ per formula unit, formation energy -2.247 eV/atom

---

Na2AgSb
Space group Cmcm (No. 63), 16 atoms in the conventional cell
Cell: a = 9.174 Å, b = 7.832 Å, c = 5.722 Å
Na ×8 at 0.8225 0.6485 0.2500; neighbours 4 Sb at 3.16–3.33 Å, 7 Na at 3.26–4.14 Å, 4 Ag at 3.49–3.50 Å
Ag ×4 at 0.5000 0.5000 0.5000; neighbours 2 Sb at 2.69 Å, 2 Ag at 2.86 Å, 8 Na at 3.49–3.50 Å
Sb ×4 at 0.5000 0.7902 0.2500; neighbours 2 Ag at 2.69 Å, 8 Na at 3.16–3.33 Å
Volume 102.8 Å³ per formula unit, formation energy -0.410 eV/atom

---

CrTi2N3
Space group Immm (No. 71), 12 atoms in the conventional cell
Cell: a = 2.829 Å, b = 3.550 Å, c = 11.348 Å
Ti ×4 at 0.5000 0.0000 0.8457; neighbours 7 N at 1.98–2.28 Å, 2 Ti at 2.83 Å
Cr ×2 at 0.5000 0.0000 0.5000; neighbours 4 N at 1.78–1.95 Å
N ×2 at 0.0000 0.0000 0.0000; neighbours 2 Cr at 1.78 Å, 4 Ti at 2.25 Å
N ×4 at 0.5000 0.0000 0.6716; neighbours 1 Cr at 1.95 Å, 5 Ti at 1.98–2.28 Å
Volume 57.0 Å³ per formula unit, formation energy -1.002 eV/atom